## Relaxed crystal structures (computed, ±0.05 eV per atom)

PrAl
Space group Pm-3m (No. 221), 2 atoms in the conventional cell
Cell: a = 3.694 Å
Pr ×1 at 0.0000 0.0000 0.0000; neighbours 8 Al at 3.20 Å, 6 Pr at 3.69 Å
Al ×1 at 0.5000 0.5000 0.5000; neighbours 8 Pr at 3.20 Å
Volume 50.4 Å³ per formula unit, formation energy -0.87 eV per formula unit
Same arrangement of atoms: UTe, ErIn, GdCu, ThBi

Pr2Al
Space group Pnma (No. 62), 12 atoms in the conventional cell
Cell: a = 6.674 Å, b = 5.266 Å, c = 9.620 Å
Pr ×4 at 0.7979 0.2500 0.9197; neighbours 5 Al at 3.12–3.45 Å, 12 Pr at 3.45–5.01 Å
Pr ×4 at 0.9879 0.2500 0.2931; neighbours 5 Al at 3.22–3.71 Å, 10 Pr at 3.44–4.78 Å
Al ×4 at 0.2819 0.2500 0.9043; neighbours 10 Pr at 3.12–3.71 Å
Volume 84.5 Å³ per formula unit, formation energy -0.93 eV per formula unit

* * *

## Relaxed crystal structures (±5 kJ/mol per atom)

### PrAl
Space group Pbcm (No. 57), 16 atoms in the conventional cell
Cell: a = 5.944 Å, b = 11.769 Å, c = 5.687 Å
Pr ×4 at 0.1650 0.4913 0.7500; neighbours 8 Al at 3.16–3.47 Å, 9 Pr at 3.27–4.90 Å
Pr ×4 at 0.4079 0.1661 0.7500; neighbours 8 Al at 3.15–3.54 Å, 9 Pr at 3.27–4.96 Å
Al ×4 at 0.9278 0.2500 0.5000; neighbours 4 Al at 2.75–2.84 Å, 8 Pr at 3.34–3.54 Å
Al ×4 at 0.6657 0.3996 0.7500; neighbours 2 Al at 2.75 Å, 8 Pr at 3.15–3.32 Å
Volume 49.7 Å³ per formula unit, formation energy -90 kJ/mol

---

### Pr3Al11
Space group Immm (No. 71), 28 atoms in the conventional cell
Cell: a = 4.345 Å, b = 10.075 Å, c = 12.852 Å
Pr ×2 at 0.5000 0.5000 0.5000; neighbours 16 Al at 3.29–3.62 Å, 4 Pr at 4.08–4.35 Å
Pr ×4 at 0.5000 0.5000 0.8175; neighbours 16 Al at 3.18–3.74 Å, 4 Pr at 4.08–4.69 Å
Al ×2 at 0.0000 0.5000 0.0000; neighbours 4 Al at 2.89 Å, 4 Pr at 3.20 Å
Al ×4 at 0.5000 0.7127 0.0000; neighbours 6 Al at 2.64–2.82 Å, 4 Pr at 3.18–3.62 Å
Al ×8 at 0.0000 0.3707 0.3361; neighbours 5 Al at 2.61–2.71 Å, 5 Pr at 3.21–3.74 Å
Al ×8 at 0.0000 0.2739 0.1390; neighbours 6 Al at 2.64–2.89 Å, 4 Pr at 3.20–3.59 Å
Volume 281.3 Å³ per formula unit, formation energy -585 kJ/mol

---

### PrPtAl
Space group Pnma (No. 62), 12 atoms in the conventional cell
Cell: a = 7.120 Å, b = 4.450 Å, c = 7.783 Å
Pr ×4 at 0.0276 0.2500 0.3171; neighbours 6 Pt at 2.92–3.76 Å, 6 Al at 3.11–3.35 Å, 6 Pr at 3.63–4.45 Å
Al ×4 at 0.6456 0.2500 0.5675; neighbours 4 Pt at 2.61–2.68 Å, 6 Pr at 3.11–3.35 Å
Pt ×4 at 0.2818 0.2500 0.6111; neighbours 4 Al at 2.61–2.68 Å, 6 Pr at 2.92–3.76 Å
Volume 61.7 Å³ per formula unit, formation energy -312 kJ/mol

---

### PrRhAl
Space group Pnma (No. 62), 12 atoms in the conventional cell
Cell: a = 7.011 Å, b = 4.253 Å, c = 8.026 Å
Pr ×4 at 0.5379 0.7500 0.3188; neighbours 6 Rh at 2.88–3.96 Å, 6 Al at 3.13–3.44 Å, 6 Pr at 3.64–4.25 Å
Al ×4 at 0.6336 0.7500 0.9384; neighbours 4 Rh at 2.59–2.77 Å, 2 Al at 3.00 Å, 6 Pr at 3.13–3.44 Å
Rh ×4 at 0.7696 0.7500 0.6150; neighbours 4 Al at 2.59–2.77 Å, 6 Pr at 2.88–3.96 Å
Volume 59.8 Å³ per formula unit, formation energy -244 kJ/mol